Crystal structures (computed, ±0.05 eV/atom)

CeAuZn
Space group Pnma (No. 62), 12 atoms in the conventional cell
Cell: a = 7.144 Å, b = 4.612 Å, c = 7.892 Å
Ce ×4 at 0.9921 0.2500 0.2109; neighbours 6 Au at 3.08–3.40 Å, 6 Zn at 3.16–3.34 Å, 6 Ce at 3.62–4.61 Å
Zn ×4 at 0.6861 0.7500 0.0796; neighbours 4 Au at 2.67–2.88 Å, 6 Ce at 3.16–3.34 Å
Au ×4 at 0.2826 0.7500 0.0899; neighbours 4 Zn at 2.67–2.88 Å, 6 Ce at 3.08–3.40 Å
Volume 65.0 Å³ per formula unit, formation energy -0.657 eV/atom

Na4LaNb3Si5SO24
Space group P1 (No. 1), 114 atoms in the conventional cell
Cell: a = 8.935 Å, b = 8.954 Å, c = 22.361 Å, α = 90.18 °, β = 90.50 °, γ = 119.20 °
Na: neighbours 5 to 8 O at 2.22–3.04 Å
La: neighbours 6 to 7 O at 2.26–2.82 Å
Nb: neighbours 6 O at 1.85–2.75 Å
Si: neighbours 4 O at 1.57–1.71 Å
S: neighbours 4 O at 1.44–1.50 Å
O: neighbours 0 to 1 S at 1.44–1.50 Å, 0 to 1 La at 2.26–2.82 Å, 0 to 3 Na at 2.22–3.04 Å, 0 to 1 Si at 1.57–1.71 Å, 0 to 1 Nb at 1.85–2.75 Å
Volume 520.4 Å³ per formula unit, formation energy -2.781 eV/atom

CuCr5Ge2O12
Space group Cmcm (No. 63), 80 atoms in the conventional cell
Cell: a = 16.949 Å, b = 8.273 Å, c = 5.914 Å
Cr ×8 at 0.8268 0.0000 0.5000; neighbours 6 O at 1.95–2.00 Å
Cr ×8 at 0.5868 0.7520 0.7500; neighbours 6 O at 1.91–2.10 Å
Cr ×4 at 0.5000 0.0000 0.5000; neighbours 6 O at 1.92–2.03 Å
Cu ×4 at 0.5000 0.3816 0.7500; neighbours 4 O at 2.04–2.09 Å
Ge ×8 at 0.8332 0.6431 0.7500; neighbours 4 O at 1.73–1.84 Å
O ×16 at 0.8364 0.7594 0.5061; neighbours 1 Ge at 1.73 Å, 2 Cr at 2.00 Å
O ×8 at 0.5987 0.5218 0.7500; neighbours 3 Cr at 1.91–1.95 Å, 1 Cu at 2.04 Å
O ×8 at 0.7525 0.5134 0.7500; neighbours 1 Ge at 1.74 Å, 2 Cr at 2.00 Å
O ×8 at 0.5817 0.0056 0.7500; neighbours 1 Ge at 1.84 Å, 3 Cr at 2.03–2.10 Å
O ×8 at 0.0000 0.2692 0.5340; neighbours 3 Cr at 1.92–1.95 Å, 1 Cu at 2.09 Å
Volume 207.3 Å³ per formula unit, formation energy -2.107 eV/atom